Crystal structures (computed, ±3 kJ/mol per atom)

### Li5Cu2Fe3O10
Space group P-1 (No. 2), 20 atoms in the conventional cell
Cell: a = 4.955 Å, b = 4.960 Å, c = 7.768 Å, α = 75.26 °, β = 75.47 °, γ = 78.93 °
Li ×2 at 0.2069 0.5161 0.5803
Li ×2 at 0.3851 0.5016 0.2174
Li ×1 at 0.5000 0.0000 0.5000
Fe ×1 at 0.0000 0.5000 0.0000
Fe ×2 at 0.6757 0.9988 0.1183
Cu ×2 at 0.1028 0.0038 0.3042
O ×2 at 0.0534 0.7779 0.1419
O ×2 at 0.3622 0.2633 0.0270
O ×2 at 0.1613 0.2469 0.4281
O ×2 at 0.2046 0.7421 0.7693
O ×2 at 0.4432 0.7871 0.3370
Volume 177.0 Å³ per formula unit, formation energy -3093 kJ/mol

### Li2CuFeO4
Space group P2/m (No. 10), 8 atoms in the conventional cell
Cell: a = 5.017 Å, b = 2.911 Å, c = 5.063 Å, β = 109.30 °
Li ×1 at 0.0000 0.0000 0.5000
Li ×1 at 0.5000 0.5000 0.5000
Fe ×1 at 0.0000 0.5000 0.0000
Cu ×1 at 0.5000 0.0000 0.0000
O ×2 at 0.7550 0.0000 0.7688
O ×2 at 0.2596 0.5000 0.7709
Volume 69.8 Å³ per formula unit, formation energy -1209 kJ/mol

### Li8CuFe7P12O48
Space group P1 (No. 1), 76 atoms in the conventional cell
Cell: a = 8.398 Å, b = 8.546 Å, c = 11.860 Å, α = 90.06 °, β = 90.24 °, γ = 90.31 °
Li: neighbours 4 O at 1.86–2.08 Å
Fe: neighbours 6 O at 1.80–2.10 Å
Cu: neighbours 6 O at 1.92–2.03 Å
P: neighbours 4 O at 1.49–1.61 Å
O: neighbours 1 P at 1.49–1.61 Å, 0 to 1 Fe at 1.80–2.10 Å, 0 to 1 Li at 1.86–2.08 Å, 0 to 1 Cu at 1.92–2.03 Å
Volume 851.2 Å³ per formula unit, formation energy -16038 kJ/mol

### Li6CuFe3P6O24
Space group P1 (No. 1), 40 atoms in the conventional cell
Cell: a = 8.212 Å, b = 8.231 Å, c = 8.845 Å, α = 117.56 °, β = 90.14 °, γ = 119.71 °
Li ×1 at 0.9600 0.9236 0.8799
Li ×1 at 0.5688 0.4037 0.6384
Li ×1 at 0.8229 0.0658 0.6344
Li ×1 at 0.4143 0.5968 0.3603
Li ×1 at 0.1633 0.9310 0.3558
Li ×1 at 0.7606 0.1869 0.3544
Fe ×1 at 0.8447 0.6861 0.5266
Fe ×1 at 0.6374 0.2822 0.9277
Fe ×1 at 0.3472 0.7086 0.0578
Cu ×1 at 0.1479 0.3040 0.4518
P ×1 at 0.5326 0.7856 0.7425
P ×1 at 0.2444 0.2081 0.7467
P ×1 at 0.9552 0.5044 0.7468
P ×1 at 0.0300 0.4868 0.2355
P ×1 at 0.7471 0.7909 0.2441
P ×1 at 0.4479 0.2059 0.2456
O ×1 at 0.4955 0.1939 0.0792
O ×1 at 0.8820 0.3556 0.0555
O ×1 at 0.6809 0.7154 0.7089
O ×1 at 0.6962 0.5831 0.0755
O ×1 at 0.6267 0.0039 0.7507
O ×1 at 0.3459 0.6181 0.5798
O ×1 at 0.0255 0.0236 0.7006
O ×1 at 0.3773 0.1379 0.7664
O ×1 at 0.7452 0.3818 0.7565
O ×1 at 0.0061 0.6726 0.3727
O ×1 at 0.9953 0.3286 0.2969
O ×1 at 0.7048 0.7510 0.4018
O ×1 at 0.2774 0.2397 0.5848
O ×1 at 0.9804 0.6730 0.7016
O ×1 at 0.9602 0.3124 0.5903
O ×1 at 0.2410 0.6077 0.2294
O ×1 at 0.6193 0.8718 0.2276
O ×1 at 0.9649 0.9738 0.2986
O ×1 at 0.6422 0.3637 0.4062
O ×1 at 0.3534 0.9845 0.2320
O ×1 at 0.2912 0.4159 0.9126
O ×1 at 0.3147 0.2914 0.2893
O ×1 at 0.1048 0.6227 0.9205
O ×1 at 0.4934 0.8074 0.9142
Volume 439.0 Å³ per formula unit, formation energy -8880 kJ/mol

### Li4CuFe3P4O16
Space group Pm (No. 6), 28 atoms in the conventional cell
Cell: a = 4.664 Å, b = 5.998 Å, c = 10.111 Å, β = 90.97 °
Li ×2 at 0.0091 0.2526 0.0053
Li ×2 at 0.4939 0.7468 0.4964
Fe ×1 at 0.5290 0.0000 0.7801
Fe ×1 at 0.4715 0.5000 0.2183
Fe ×1 at 0.0307 0.5000 0.7183
Cu ×1 at 0.9490 0.0000 0.2859
P ×1 at 0.9152 0.5000 0.4059
P ×1 at 0.5901 0.5000 0.9056
P ×1 at 0.4204 0.0000 0.0992
P ×1 at 0.0752 0.0000 0.5897
O ×1 at 0.7894 0.5000 0.5455
O ×2 at 0.7791 0.2974 0.3336
O ×1 at 0.7500 0.0000 0.5929
O ×1 at 0.7490 0.0000 0.1085
O ×2 at 0.7215 0.2961 0.8337
O ×1 at 0.7191 0.5000 0.0462
O ×1 at 0.3049 0.0000 0.9559
O ×2 at 0.2874 0.7942 0.1660
O ×1 at 0.2641 0.5000 0.9035
O ×1 at 0.2406 0.5000 0.4061
O ×2 at 0.2154 0.7972 0.6607
O ×1 at 0.1892 0.0000 0.4471
Volume 282.8 Å³ per formula unit, formation energy -6275 kJ/mol

### Li2CuFe2P3O12
Space group C2 (No. 5), 80 atoms in the conventional cell
Cell: a = 14.866 Å, b = 8.680 Å, c = 8.447 Å, β = 124.00 °
Li ×2 at 0.0000 0.6548 0.0000
Li ×2 at 0.0000 0.3685 0.5000
Li ×4 at 0.3117 0.3872 0.9418
Fe ×4 at 0.8936 0.7613 0.6070
Fe ×4 at 0.8938 0.2615 0.1039
Cu ×4 at 0.7165 0.6324 0.6586
P ×4 at 0.8618 0.3915 0.6981
P ×2 at 0.0000 0.9652 0.0000
P ×2 at 0.0000 0.0493 0.5000
P ×4 at 0.8602 0.6249 0.2004
O ×4 at 0.1209 0.6632 0.6084
O ×4 at 0.5564 0.4551 0.4307
O ×4 at 0.8475 0.5698 0.6877
O ×4 at 0.9579 0.6723 0.1954
O ×4 at 0.9604 0.3493 0.6936
O ×4 at 0.7619 0.3164 0.5283
O ×4 at 0.0884 0.8572 0.1556
O ×4 at 0.0880 0.1597 0.6565
O ×4 at 0.1187 0.3464 0.1122
O ×4 at 0.5620 0.5587 0.9381
O ×4 at 0.8385 0.4503 0.1730
O ×4 at 0.7633 0.7112 0.0325
Volume 225.9 Å³ per formula unit, formation energy -4306 kJ/mol

Polymorphs of CuFe2O4 (±7 meV/atom)

1) Cm, 73.0 Å³ per formula unit, energy above the lowest 12 meV/atom
   Fe: 4 to 6 O at 1.84–2.09 Å
   Cu: 4 to 6 O at 1.93–2.32 Å
   O: 0 to 2 Cu at 1.93–2.32 Å, 2 to 4 Fe at 1.84–2.09 Å
2) I4_1/amd, 72.6 Å³ per formula unit, energy above the lowest 46 meV/atom
   Fe: 6 O at 2.00–2.02 Å
   Cu: 4 O at 1.96 Å
   O: 1 Cu at 1.96 Å, 3 Fe at 2.00–2.02 Å
3) Imma, 72.9 Å³ per formula unit, energy above the lowest 0 meV/atom
   Fe: 4 to 6 O at 1.87–2.05 Å
   Cu: 6 O at 1.97–2.31 Å
   O: 2 to 3 Fe at 1.87–2.05 Å, 1 to 2 Cu at 1.97–2.31 Å
4) Cm, 73.0 Å³ per formula unit, energy above the lowest 18 meV/atom
   Fe: 4 to 6 O at 1.85–2.09 Å
   Cu: 4 to 6 O at 1.89–2.33 Å
   O: 0 to 2 Cu at 1.89–2.33 Å, 2 to 4 Fe at 1.85–2.09 Å